## Crystal structures of CaMn6O5F7 (calculated, ±12 kJ/mol)

A) P1, 252.5 Å³ per formula unit, relative energy 110.6 kJ/mol; a = 5.882 Å, b = 6.527 Å, c = 7.006 Å, α = 74.5 °, β = 77.2 °, γ = 89.1 °
   Ca: 3 F at 2.22–2.40 Å, 3 O at 2.25–2.41 Å
   Mn: 2 to 3 O at 1.81–2.25 Å, 2 to 4 F at 1.94–2.35 Å
   O: 2 to 3 Mn at 1.81–2.25 Å, 0 to 1 Ca at 2.25–2.41 Å
   F: 2 to 3 Mn at 1.94–2.35 Å, 0 to 1 Ca at 2.22–2.40 Å
B) P1, 242.7 Å³ per formula unit, relative energy 35.8 kJ/mol; a = 5.390 Å, b = 6.090 Å, c = 7.926 Å, α = 102.2 °, β = 103.3 °, γ = 97.9 °
   Ca: 5 F at 2.26–2.53 Å, 2 O at 2.40 Å
   Mn: 2 to 4 F at 1.91–2.27 Å, 2 to 3 O at 1.81–2.56 Å, 0 to 1 Mn at 2.80 Å
   O: 3 to 4 Mn at 1.81–2.56 Å, 0 to 1 Ca at 2.40 Å
   F: 1 to 3 Mn at 1.91–2.27 Å, 0 to 1 Ca at 2.26–2.53 Å
C) P1, 226.1 Å³ per formula unit, relative energy 0.0 kJ/mol; a = 6.354 Å, b = 6.406 Å, c = 6.421 Å, α = 79.5 °, β = 62.4 °, γ = 79.0 °
   Ca: 2 F at 2.23 Å, 4 O at 2.30–2.35 Å
   Mn: 2 to 4 O at 1.84–2.14 Å, 1 to 5 F at 1.89–2.46 Å
   O: 3 Mn at 1.84–2.14 Å, 0 to 1 Ca at 2.30–2.35 Å
   F: 2 to 4 Mn at 1.89–2.46 Å, 0 to 1 Ca at 2.23 Å


## CaMF5 in P2_1/c (No. 14): M = Ti, V, Cr, Mn, Fe, Co, Ni and Cu (±0.03 eV/atom)

CaTiF5: a 5.585 Å; b 10.106 Å; c 7.648 Å; β 109.6 °; volume per formula unit 101.6 Å³; M–F distance 1.89 Å; formation energy from the elements -3.867 eV/atom. CaVF5: a 5.440 Å; b 10.089 Å; c 7.609 Å; β 110.1 °; volume per formula unit 98.0 Å³; M–F distance 1.87 Å; formation energy from the elements -3.635 eV/atom. CaCrF5: a 5.428 Å; b 10.065 Å; c 7.476 Å; β 109.8 °; volume per formula unit 96.1 Å³; M–F distance 1.85 Å; formation energy from the elements -3.520 eV/atom. CaMnF5: a 5.413 Å; b 9.909 Å; c 7.864 Å; β 111.1 °; volume per formula unit 98.4 Å³; M–F distance 1.82 Å; formation energy from the elements -3.388 eV/atom. CaFeF5: a 5.467 Å; b 10.078 Å; c 7.564 Å; β 109.8 °; volume per formula unit 98.0 Å³; M–F distance 1.86 Å; formation energy from the elements -3.291 eV/atom. CaCoF5: a 5.450 Å; b 9.980 Å; c 7.525 Å; β 109.9 °; volume per formula unit 96.2 Å³; M–F distance 1.82 Å; formation energy from the elements -2.990 eV/atom. CaNiF5: a 5.279 Å; b 9.770 Å; c 7.679 Å; β 111.1 °; volume per formula unit 92.4 Å³; M–F distance 1.77 Å; formation energy from the elements -2.838 eV/atom. CaCuF5: a 5.365 Å; b 9.969 Å; c 7.378 Å; β 109.7 °; volume per formula unit 92.9 Å³; M–F distance 1.82 Å; formation energy from the elements -2.616 eV/atom.